Relaxed crystal structures (calculated, ±5 kJ/mol per atom)

### Tm4Zr3O12
Space group P-1 (No. 2), 38 atoms in the conventional cell
Cell: a = 6.305 Å, b = 6.361 Å, c = 12.623 Å, α = 99.30 °, β = 99.25 °, γ = 99.43 °
Tm ×2; neighbours 7 O at 2.17–2.59 Å
Tm ×2; neighbours 7 O at 2.20–2.54 Å
Tm ×2; neighbours 7 O at 2.16–2.45 Å
Tm ×2; neighbours 7 O at 2.18–2.55 Å
Zr ×2; neighbours 6 O at 2.07–2.13 Å
Zr ×2; neighbours 7 O at 2.07–2.46 Å
Zr ×2; neighbours 7 O at 2.06–2.80 Å
O ×2; neighbours 2 Zr at 2.07–2.46 Å, 2 Tm at 2.21–2.23 Å
O ×2; neighbours 3 Zr at 2.08–2.80 Å, 1 Tm at 2.26 Å
O ×2; neighbours 2 Zr at 2.09–2.15 Å, 2 Tm at 2.29–2.59 Å
O ×2; neighbours 2 Zr at 2.11 Å, 2 Tm at 2.25–2.55 Å
O ×2; neighbours 1 Zr at 2.06 Å, 3 Tm at 2.25–2.36 Å
O ×2; neighbours 2 Zr at 2.10–2.13 Å, 2 Tm at 2.29–2.54 Å
O ×2; neighbours 2 Zr at 2.10–2.19 Å, 2 Tm at 2.20–2.34 Å
O ×2; neighbours 2 Zr at 2.16–2.20 Å, 2 Tm at 2.18–2.35 Å
O ×2; neighbours 3 Tm at 2.17–2.26 Å, 1 Zr at 2.17 Å
O ×2; neighbours 1 Zr at 2.07 Å, 3 Tm at 2.21–2.45 Å
O ×2; neighbours 3 Tm at 2.16–2.24 Å, 1 Zr at 2.19 Å
O ×2; neighbours 1 Zr at 2.07 Å, 3 Tm at 2.26–2.36 Å
Volume 241.8 Å³ per formula unit, formation energy -7158 kJ/mol

### NaMg6Ce
Space group Amm2 (No. 38), 16 atoms in the conventional cell
Cell: a = 5.227 Å, b = 6.584 Å, c = 12.143 Å
Na ×2; neighbours 10 Mg at 3.24–3.67 Å, 2 Ce at 3.32 Å
Ce ×2; neighbours 10 Mg at 3.31–3.47 Å, 2 Na at 3.32 Å
Mg ×4; neighbours 7 Mg at 3.17–3.42 Å, 2 Na at 3.27 Å, 2 Ce at 3.44–3.47 Å
Mg ×2; neighbours 8 Mg at 3.19–3.27 Å, 2 Ce at 3.31 Å
Mg ×4; neighbours 7 Mg at 3.17–3.36 Å, 2 Na at 3.24–3.67 Å, 2 Ce at 3.31 Å
Mg ×2; neighbours 8 Mg at 3.27–3.37 Å, 2 Na at 3.32 Å
Volume 208.9 Å³ per formula unit, formation energy 57 kJ/mol

### NaCdRh4O8
Space group P2_1/m (No. 11), 28 atoms in the conventional cell
Cell: a = 8.997 Å, b = 3.039 Å, c = 10.746 Å, β = 90.20 °
Na ×2; neighbours 8 O at 2.37–2.58 Å
Cd ×2; neighbours 8 O at 2.35–2.45 Å
Rh ×2; neighbours 6 O at 2.01–2.07 Å
Rh ×2; neighbours 6 O at 2.02–2.06 Å
Rh ×2; neighbours 6 O at 1.99–2.06 Å
Rh ×2; neighbours 6 O at 2.00–2.06 Å
O ×2; neighbours 3 Rh at 2.01 Å, 2 Na at 2.42 Å
O ×2; neighbours 3 Rh at 2.03–2.06 Å, 2 Cd at 2.39 Å
O ×2; neighbours 3 Rh at 1.99–2.02 Å, 1 Cd at 2.45 Å, 1 Na at 2.54 Å
O ×2; neighbours 3 Rh at 2.00–2.02 Å, 1 Cd at 2.38 Å, 1 Na at 2.58 Å
O ×2; neighbours 3 Rh at 2.00–2.02 Å, 2 Na at 2.37 Å
O ×2; neighbours 3 Rh at 2.03–2.06 Å, 2 Cd at 2.35 Å
O ×2; neighbours 3 Rh at 2.02–2.04 Å, 2 Na at 2.47 Å
O ×2; neighbours 3 Rh at 2.06 Å, 2 Cd at 2.44 Å
Volume 146.9 Å³ per formula unit, formation energy -1448 kJ/mol

### HoPtIn
Space group P-62m (No. 189), 9 atoms in the conventional cell
Cell: a = 7.554 Å, c = 3.785 Å
Ho ×3; neighbours 5 Pt at 2.98–3.05 Å, 6 In at 3.16–3.28 Å, 6 Ho at 3.79–3.98 Å
In ×3; neighbours 4 Pt at 2.74–2.83 Å, 6 Ho at 3.16–3.28 Å, 2 In at 3.42 Å
Pt ×1; neighbours 6 In at 2.74 Å, 3 Ho at 3.05 Å
Pt ×2; neighbours 3 In at 2.83 Å, 6 Ho at 2.98 Å
Volume 62.3 Å³ per formula unit, formation energy -318 kJ/mol

### Li4Co3Sn5O16
Space group Cm (No. 8), 56 atoms in the conventional cell
Cell: a = 10.330 Å, b = 5.989 Å, c = 9.611 Å, β = 90.32 °
Li ×2; neighbours 4 O at 1.96–2.05 Å
Li ×2; neighbours 4 O at 1.75–2.16 Å
Li ×2; neighbours 4 O at 1.77–1.97 Å
Li ×2; neighbours 4 O at 1.97 Å
Co ×2; neighbours 6 O at 2.01–2.12 Å
Co ×4; neighbours 6 O at 1.92–2.01 Å
Sn ×4; neighbours 6 O at 1.99–2.09 Å
Sn ×2; neighbours 6 O at 2.05–2.17 Å
Sn ×2; neighbours 6 O at 2.02–2.08 Å
Sn ×2; neighbours 6 O at 2.02–2.12 Å
O ×4; neighbours 1 Co at 1.97 Å, 1 Li at 1.97 Å, 2 Sn at 2.06 Å
O ×2; neighbours 1 Li at 1.97 Å, 3 Sn at 2.08–2.17 Å
O ×2; neighbours 1 Li at 2.01 Å, 2 Sn at 2.02 Å, 1 Co at 2.07 Å
O ×2; neighbours 1 Li at 1.77 Å, 2 Sn at 1.99 Å, 1 Co at 2.01 Å
O ×2; neighbours 1 Li at 1.75 Å, 2 Co at 1.94 Å, 1 Sn at 2.02 Å
O ×4; neighbours 1 Li at 1.97 Å, 2 Sn at 2.05–2.10 Å, 1 Co at 2.11 Å
O ×2; neighbours 3 Sn at 2.09 Å, 1 Li at 2.16 Å
O ×2; neighbours 1 Li at 1.87 Å, 2 Co at 2.01 Å, 1 Sn at 2.05 Å
O ×4; neighbours 1 Co at 1.93 Å, 1 Li at 1.96 Å, 2 Sn at 2.08–2.12 Å
O ×2; neighbours 2 Co at 1.92 Å, 1 Li at 1.98 Å, 1 Sn at 2.03 Å
O ×4; neighbours 1 Li at 1.89 Å, 2 Sn at 2.02–2.06 Å, 1 Co at 2.12 Å
O ×2; neighbours 2 Co at 1.95 Å, 1 Li at 2.05 Å, 1 Sn at 2.10 Å
Volume 297.3 Å³ per formula unit, formation energy -5101 kJ/mol

### Y6Zn23
Space group Fm-3m (No. 225), 116 atoms in the conventional cell
Cell: a = 12.626 Å
Y ×24; neighbours 13 Zn at 3.08–3.71 Å, 4 Y at 3.69 Å
Zn ×4; neighbours 8 Zn at 2.69 Å, 6 Y at 3.71 Å
Zn ×24; neighbours 8 Zn at 2.58–2.75 Å, 4 Y at 3.20 Å
Zn ×32; neighbours 7 Zn at 2.69–2.75 Å, 3 Y at 3.08 Å
Zn ×32; neighbours 9 Zn at 2.58–2.81 Å, 3 Y at 3.09 Å
Volume 503.2 Å³ per formula unit, formation energy -912 kJ/mol

### KLaCeHfO6
Space group P4_2nm (No. 102), 40 atoms in the conventional cell
Cell: a = 8.449 Å, c = 8.295 Å
K ×4; neighbours 12 O at 2.71–3.38 Å
La ×2; neighbours 8 O at 2.41–2.74 Å
La ×2; neighbours 8 O at 2.54–2.63 Å
Ce ×4; neighbours 6 O at 2.18–2.29 Å
Hf ×4; neighbours 6 O at 2.05–2.13 Å
O ×4; neighbours 1 Hf at 2.05 Å, 1 Ce at 2.29 Å, 1 La at 2.44 Å, 2 K at 3.05 Å
O ×4; neighbours 1 Hf at 2.13 Å, 1 Ce at 2.18 Å, 1 La at 2.41 Å, 2 K at 3.05 Å
O ×8; neighbours 1 Hf at 2.13 Å, 1 Ce at 2.25 Å, 2 La at 2.63–2.74 Å, 2 K at 2.84–3.34 Å
O ×8; neighbours 1 Hf at 2.07 Å, 1 Ce at 2.21 Å, 1 La at 2.54 Å, 2 K at 2.71–3.38 Å
Volume 148.1 Å³ per formula unit, formation energy -3364 kJ/mol

### Fe4O3F5
Space group P1 (No. 1), 24 atoms in the conventional cell
Cell: a = 4.678 Å, b = 6.052 Å, c = 9.842 Å, α = 72.09 °, β = 88.84 °, γ = 89.99 °
Fe ×1; neighbours 3 O at 1.89–1.95 Å, 3 F at 2.05–2.23 Å
Fe ×1; neighbours 2 O at 1.86–1.88 Å, 4 F at 1.98–2.14 Å
Fe ×1; neighbours 3 O at 1.89–1.92 Å, 3 F at 2.08–2.18 Å
Fe ×1; neighbours 2 O at 1.93 Å, 4 F at 1.99–2.04 Å
Fe ×1; neighbours 3 O at 1.88–1.95 Å, 3 F at 2.05–2.32 Å
Fe ×1; neighbours 2 O at 1.91–1.96 Å, 4 F at 1.98–2.03 Å
Fe ×1; neighbours 2 O at 1.92 Å, 4 F at 1.96–2.04 Å
Fe ×1; neighbours 1 O at 1.89 Å, 5 F at 2.01–2.10 Å
O ×1; neighbours 3 Fe at 1.90–1.94 Å
O ×1; neighbours 3 Fe at 1.88–1.95 Å
O ×1; neighbours 3 Fe at 1.86–1.89 Å
O ×1; neighbours 3 Fe at 1.88–1.96 Å
O ×1; neighbours 3 Fe at 1.91–1.95 Å
O ×1; neighbours 3 Fe at 1.89–1.95 Å
F ×1; neighbours 3 Fe at 1.98–2.23 Å
F ×1; neighbours 3 Fe at 1.99–2.10 Å
F ×1; neighbours 3 Fe at 2.02–2.05 Å
F ×1; neighbours 3 Fe at 2.03–2.05 Å
F ×1; neighbours 3 Fe at 1.96–2.16 Å
F ×1; neighbours 3 Fe at 2.06–2.32 Å
F ×1; neighbours 3 Fe at 2.01–2.05 Å
F ×1; neighbours 3 Fe at 1.98–2.10 Å
F ×1; neighbours 3 Fe at 2.03–2.06 Å
F ×1; neighbours 3 Fe at 1.99–2.18 Å
Volume 132.6 Å³ per formula unit, formation energy -2488 kJ/mol